# Relaxed crystal structure (calculated, from a machine-learned potential, ±0.03 eV per atom)

MgMn2P2O9
Space group Pnma (No. 62), 56 atoms in the conventional cell
Cell: a = 14.156 Å, b = 6.116 Å, c = 7.271 Å
Mg ×4 at 0.2753 0.2500 0.8598
Mn ×4 at 0.3818 0.2500 0.3563
Mn ×4 at 0.5000 0.0000 0.0000
P ×4 at 0.4275 0.7500 0.3817
P ×4 at 0.1956 0.2500 0.4147
O ×8 at 0.8622 0.5365 0.5968
O ×4 at 0.9753 0.7500 0.3072
O ×4 at 0.4559 0.2500 0.1200
O ×4 at 0.2626 0.2500 0.2441
O ×8 at 0.8579 0.9413 0.1037
O ×4 at 0.5000 0.2500 0.4685
O ×4 at 0.2419 0.7500 0.0854
Volume 157.4 Å³ per formula unit, formation energy -34.65 eV per formula unit